## Crystal structures (computed, machine-learned potential, ±5 kJ/mol per atom)

### Kr
Space group P6_3/mmc (No. 194), 4 atoms in the conventional cell
Cell: a = 3.970 Å, c = 12.958 Å
Kr ×2 at 0.0000 0.0000 0.0000
Kr ×2 at 0.3333 0.6667 0.2500
Volume 44.2 Å³ per formula unit, formation energy 0 kJ/mol

### Kr
Space group C2/m (No. 12), 6 atoms in the conventional cell
Cell: a = 6.871 Å, b = 3.960 Å, c = 10.058 Å, β = 103.35 °
Kr ×2 at 0.0000 0.0000 0.0000
Kr ×4 at 0.7771 0.0000 0.3337
Volume 44.4 Å³ per formula unit, formation energy 0 kJ/mol

### Kr
Space group Im-3m (No. 229), 2 atoms in the conventional cell
Cell: a = 4.525 Å
Kr ×2 at 0.0000 0.0000 0.0000
Volume 46.3 Å³ per formula unit, formation energy 1 kJ/mol

### La
Space group Fm-3m (No. 225), 4 atoms in the conventional cell
Cell: a = 5.287 Å
La ×4 at 0.0000 0.0000 0.0000; neighbours 12 La at 3.74 Å
Volume 37.0 Å³ per formula unit, formation energy 0 kJ/mol

### LiMg14La
Space group Amm2 (No. 38), 32 atoms in the conventional cell
Cell: a = 10.381 Å, b = 6.398 Å, c = 11.535 Å
Li ×2 at 0.5000 0.5000 0.6581; neighbours 8 Mg at 3.04–3.24 Å, 2 La at 3.21 Å
La ×2 at 0.5000 0.0000 0.6807; neighbours 2 Li at 3.21 Å, 14 Mg at 3.24–4.35 Å
Mg ×2 at 0.0000 0.5000 0.6664; neighbours 12 Mg at 3.16–3.32 Å
Mg ×2 at 0.0000 0.0000 0.6668; neighbours 12 Mg at 3.15–3.30 Å
Mg ×4 at 0.5000 0.7427 0.4312; neighbours 1 Li at 3.04 Å, 8 Mg at 3.11–3.31 Å, 2 La at 3.28–3.32 Å
Mg ×4 at 0.0000 0.7554 0.4156; neighbours 12 Mg at 3.12–3.34 Å
Mg ×8 at 0.2436 0.7502 0.5790; neighbours 10 Mg at 3.15–3.36 Å, 1 Li at 3.24 Å, 1 La at 3.32 Å
Mg ×4 at 0.2658 0.0000 0.3244; neighbours 1 Li at 3.10 Å, 11 Mg at 3.18–3.35 Å, 2 La at 4.35 Å
Mg ×4 at 0.2392 0.5000 0.3347; neighbours 11 Mg at 3.12–3.36 Å, 1 La at 3.24 Å
Volume 383.1 Å³ per formula unit, formation energy 22 kJ/mol

### LiMg6La
Space group Pm (No. 6), 8 atoms in the conventional cell
Cell: a = 5.739 Å, b = 5.110 Å, c = 6.757 Å, β = 98.29 °
Li ×1 at 0.1302 0.0000 0.2112; neighbours 6 Mg at 2.90–3.13 Å, 2 La at 3.14–3.42 Å
La ×1 at 0.6421 0.0000 0.4489; neighbours 2 Li at 3.14–3.42 Å, 12 Mg at 3.33–3.82 Å, 2 La at 5.11 Å
Mg ×1 at 0.6753 0.0000 0.9612; neighbours 1 Li at 2.90 Å, 8 Mg at 3.05–3.27 Å, 2 La at 3.33–3.44 Å
Mg ×1 at 0.1619 0.0000 0.7664; neighbours 1 Li at 3.04 Å, 8 Mg at 3.05–3.36 Å, 2 La at 3.41–3.73 Å
Mg ×1 at 0.8852 0.5000 0.2332; neighbours 2 Li at 2.93 Å, 6 Mg at 2.98–3.27 Å, 2 La at 3.34 Å
Mg ×1 at 0.3699 0.5000 0.0630; neighbours 9 Mg at 3.01–3.42 Å, 2 Li at 3.13 Å, 2 La at 3.82 Å
Mg ×1 at 0.2966 0.5000 0.5565; neighbours 7 Mg at 2.98–3.42 Å, 2 La at 3.38 Å
Mg ×1 at 0.8389 0.5000 0.7596; neighbours 8 Mg at 3.10–3.42 Å, 2 La at 3.40 Å
Volume 196.1 Å³ per formula unit, formation energy -17 kJ/mol

* * *

## Crystal structure (±3 kJ/mol per atom)

LiLa2Mn3O9
Space group P-3m1 (No. 164), 15 atoms in the conventional cell
Cell: a = 5.354 Å, c = 6.584 Å
Li ×1 at 0.0000 0.0000 0.5000
La ×2 at 0.3333 0.6667 0.8226; neighbours 12 O at 2.63–2.68 Å
Mn ×1 at 0.0000 0.0000 0.0000; neighbours 6 O at 1.89 Å
Mn ×2 at 0.3333 0.6667 0.3369; neighbours 6 O at 1.88–1.91 Å
O ×3 at 0.0000 0.5000 0.5000; neighbours 2 Mn at 1.88 Å, 2 La at 2.63 Å
O ×6 at 0.3407 0.1703 0.8415; neighbours 2 Mn at 1.89–1.91 Å, 3 La at 2.68 Å
Volume 163.5 Å³ per formula unit, formation energy -3746 kJ/mol